# Crystal structure (computed, machine-learned potential, ±0.05 eV per atom)

### PmHoAl2
Space group Fm-3m (No. 225), 16 atoms in the conventional cell
Cell: a = 7.188 Å
Pm ×4 at 0.5000 0.5000 0.0000; neighbours 8 Al at 3.11 Å, 6 Ho at 3.59 Å
Ho ×4 at 0.5000 0.0000 0.0000; neighbours 8 Al at 3.11 Å, 6 Pm at 3.59 Å
Al ×8 at 0.2500 0.2500 0.2500; neighbours 4 Ho at 3.11 Å, 4 Pm at 3.11 Å
Volume 92.8 Å³ per formula unit, formation energy -1.85 eV per formula unit


# Crystal structures (±5 kJ/mol per atom)

Ca2FeClO3
Space group P4/nmm (No. 129), 14 atoms in the conventional cell, origin choice 2
Cell: a = 3.818 Å, c = 13.581 Å
Ca ×2 at 0.2500 0.2500 0.3416; neighbours 4 O at 2.41 Å, 5 Cl at 2.92–3.18 Å
Ca ×2 at 0.2500 0.2500 0.0951; neighbours 9 O at 2.23–2.72 Å
Fe ×2 at 0.2500 0.2500 0.7922; neighbours 5 O at 1.88–1.94 Å, 1 Cl at 2.94 Å
Cl ×2 at 0.2500 0.2500 0.5758; neighbours 5 Ca at 2.92–3.18 Å, 1 Fe at 2.94 Å
O ×4 at 0.7500 0.2500 0.7672; neighbours 2 Fe at 1.94 Å, 4 Ca at 2.41–2.67 Å
O ×2 at 0.7500 0.7500 0.0693; neighbours 1 Fe at 1.88 Å, 5 Ca at 2.23–2.72 Å
Volume 99.0 Å³ per formula unit, formation energy −1788 kJ/mol
Same arrangement of atoms: Ba2InBrO3, Ba2InClO3

Ga3NO3
Space group P1 (No. 1), 28 atoms in the conventional cell
Cell: a = 6.073 Å, b = 8.250 Å, c = 8.263 Å, α = 119.25 °, β = 90.32 °, γ = 90.39 °
Ga ×1 at 0.5529 0.8350 0.7474; neighbours 4 O at 1.83–1.87 Å
Ga ×1 at 0.8542 0.9281 0.4970; neighbours 1 N at 1.83 Å, 3 O at 1.86–1.90 Å
Ga ×1 at 0.5372 0.9189 0.1743; neighbours 1 N at 1.79 Å, 3 O at 1.86–1.89 Å
Ga ×1 at 0.8427 0.5038 0.4180; neighbours 1 N at 1.81 Å, 3 O at 1.86–1.95 Å
Ga ×1 at 0.8405 0.5689 0.0745; neighbours 1 N at 1.83 Å, 3 O at 1.87–1.90 Å
Ga ×1 at 0.0527 0.7537 0.8258; neighbours 4 O at 1.82–1.89 Å
Ga ×1 at 0.3451 0.4903 0.9178; neighbours 4 O at 1.83–1.89 Å
Ga ×1 at 0.5466 0.2601 0.0870; neighbours 1 N at 1.82 Å, 3 O at 1.86–1.89 Å
Ga ×1 at 0.0312 0.1725 0.9133; neighbours 2 N at 1.83 Å, 2 O at 1.91–1.94 Å
Ga ×1 at 0.3305 0.4176 0.5072; neighbours 1 N at 1.82 Å, 3 O at 1.86–1.93 Å
Ga ×1 at 0.3320 0.0689 0.5659; neighbours 2 N at 1.84 Å, 2 O at 1.90–1.94 Å
Ga ×1 at 0.0533 0.0896 0.2592; neighbours 2 N at 1.85 Å, 2 O at 1.88 Å
N ×1 at 0.7933 0.3247 0.0057; neighbours 3 Ga at 1.82 Å
N ×1 at 0.0624 0.3464 0.3919; neighbours 3 Ga at 1.81–1.85 Å
N ×1 at 0.0832 0.0207 0.6643; neighbours 3 Ga at 1.83–1.85 Å
N ×1 at 0.2977 0.9949 0.3177; neighbours 3 Ga at 1.79–1.85 Å
O ×1 at 0.5781 0.9573 0.6138; neighbours 3 Ga at 1.83–1.90 Å
O ×1 at 0.8024 0.6862 0.6777; neighbours 3 Ga at 1.85–1.95 Å
O ×1 at 0.8010 0.9863 0.3067; neighbours 3 Ga at 1.86–1.88 Å
O ×1 at 0.5405 0.0020 0.9979; neighbours 3 Ga at 1.85–1.89 Å
O ×1 at 0.0382 0.9976 0.0012; neighbours 3 Ga at 1.82–1.91 Å
O ×1 at 0.8663 0.6738 0.3318; neighbours 3 Ga at 1.86 Å
O ×1 at 0.5614 0.3918 0.3495; neighbours 3 Ga at 1.86–1.89 Å
O ×1 at 0.5759 0.6599 0.0260; neighbours 3 Ga at 1.86–1.90 Å
O ×1 at 0.0744 0.6148 0.9513; neighbours 3 Ga at 1.89 Å
O ×1 at 0.3150 0.6761 0.6944; neighbours 3 Ga at 1.84–1.93 Å
O ×1 at 0.2929 0.3290 0.0102; neighbours 3 Ga at 1.86–1.94 Å
O ×1 at 0.4018 0.3314 0.6725; neighbours 3 Ga at 1.83–1.94 Å
Volume 90.3 Å³ per formula unit, formation energy −1161 kJ/mol

Ag6HgP20I2
Space group P2_1 (No. 4), 58 atoms in the conventional cell
Cell: a = 6.687 Å, b = 27.599 Å, c = 7.366 Å, β = 114.10 °
Ag ×2 at 0.0936 0.1551 0.0163; neighbours 3 P at 2.51–2.65 Å, 1 I at 2.96 Å
Ag ×2 at 0.9051 0.8465 0.9858; neighbours 3 P at 2.52–2.63 Å, 1 I at 2.97 Å
Ag ×2 at 0.1590 0.0708 0.5656; neighbours 4 P at 2.49–2.56 Å
Ag ×2 at 0.8402 0.9305 0.4273; neighbours 4 P at 2.50–2.53 Å
Ag ×2 at 0.8494 0.2492 0.4250; neighbours 2 P at 2.48 Å, 2 I at 2.86–2.89 Å
Ag ×2 at 0.1464 0.0101 0.0254; neighbours 4 P at 2.46–2.56 Å
Hg ×2 at 0.4778 0.2498 0.8311; neighbours 2 P at 2.50 Å, 2 I at 2.82–2.97 Å
P ×2 at 0.7229 0.1678 0.2794; neighbours 3 P at 2.19–2.23 Å, 1 Ag at 2.48 Å
P ×2 at 0.2744 0.8310 0.7183; neighbours 3 P at 2.18–2.23 Å, 1 Ag at 2.49 Å
P ×2 at 0.2927 0.9364 0.9068; neighbours 3 P at 2.19–2.21 Å, 1 Ag at 2.56 Å
P ×2 at 0.7102 0.0605 0.0854; neighbours 3 P at 2.20–2.22 Å
P ×2 at 0.4463 0.1703 0.9800; neighbours 2 P at 2.20–2.23 Å, 1 Hg at 2.50 Å, 1 Ag at 2.52 Å
P ×2 at 0.5509 0.8294 0.0196; neighbours 2 P at 2.20–2.23 Å, 1 Hg at 2.50 Å, 1 Ag at 2.53 Å
P ×2 at 0.3580 0.9937 0.5408; neighbours 3 P at 2.17–2.23 Å, 1 Ag at 2.56 Å
P ×2 at 0.6527 0.0060 0.4760; neighbours 3 P at 2.16–2.23 Å, 1 Ag at 2.53 Å
P ×2 at 0.9535 0.1157 0.2486; neighbours 2 P at 2.19 Å, 2 Ag at 2.50 Å
P ×2 at 0.0413 0.8832 0.7435; neighbours 2 P at 2.18 Å, 2 Ag at 2.52 Å
P ×2 at 0.4963 0.1055 0.8310; neighbours 3 P at 2.20–2.25 Å, 1 Ag at 2.49 Å
P ×2 at 0.4998 0.8941 0.1699; neighbours 3 P at 2.20–2.25 Å, 1 Ag at 2.50 Å
P ×2 at 0.5170 0.1295 0.4021; neighbours 3 P at 2.20–2.25 Å
P ×2 at 0.4760 0.8703 0.5938; neighbours 3 P at 2.20–2.25 Å
P ×2 at 0.8945 0.0473 0.7127; neighbours 2 P at 2.16 Å, 2 Ag at 2.46–2.51 Å
P ×2 at 0.1096 0.9573 0.2888; neighbours 2 P at 2.17–2.19 Å, 2 Ag at 2.52 Å
P ×2 at 0.4869 0.0589 0.2390; neighbours 3 P at 2.20–2.25 Å, 1 Ag at 2.56 Å
P ×2 at 0.5307 0.9395 0.7701; neighbours 3 P at 2.20–2.25 Å
P ×2 at 0.7554 0.1179 0.7140; neighbours 3 P at 2.16–2.25 Å, 1 Ag at 2.65 Å
P ×2 at 0.2372 0.8846 0.2848; neighbours 3 P at 2.19–2.25 Å, 1 Ag at 2.63 Å
I ×2 at 0.2750 0.2494 0.4117; neighbours 1 Hg at 2.82 Å, 1 Ag at 2.89 Å
I ×2 at 0.9248 0.2506 0.8361; neighbours 3 Ag at 2.86–2.97 Å, 1 Hg at 2.97 Å
Volume 620.5 Å³ per formula unit, formation energy −183 kJ/mol

AsTeF5
Space group C2/c (No. 15), 168 atoms in the conventional cell
Cell: a = 14.750 Å, b = 12.298 Å, c = 15.241 Å, β = 96.22 °
Te ×8 at 0.4430 0.7632 0.6206; neighbours 3 Te at 2.69–3.16 Å
Te ×8 at 0.3620 0.7568 0.7702; neighbours 3 Te at 2.69–3.16 Å
Te ×8 at 0.9082 0.0694 0.6934; neighbours 3 Te at 2.70–3.05 Å
As ×8 at 0.8327 0.0412 0.4127; neighbours 6 F at 1.71–1.74 Å
As ×8 at 0.6046 0.0479 0.6360; neighbours 6 F at 1.72–1.74 Å
As ×8 at 0.6069 0.2287 0.8954; neighbours 3 F at 1.73 Å
F ×8 at 0.7813 0.9222 0.3724; neighbours 1 As at 1.73 Å
F ×8 at 0.9380 0.9809 0.4037; neighbours 1 As at 1.74 Å
F ×8 at 0.8355 0.9933 0.5185; neighbours 1 As at 1.71 Å
F ×8 at 0.7279 0.0990 0.4184; neighbours 1 As at 1.71 Å
F ×8 at 0.8329 0.0875 0.3053; neighbours 1 As at 1.73 Å
F ×8 at 0.6297 0.9371 0.5742; neighbours 1 As at 1.72 Å
F ×8 at 0.3865 0.6584 0.4510; neighbours 1 As at 1.72 Å
F ×8 at 0.5919 0.7258 0.5004; neighbours 1 As at 1.73 Å
F ×8 at 0.2124 0.2112 0.3938; neighbours 1 As at 1.73 Å
F ×8 at 0.5515 0.6611 0.3441; neighbours 1 As at 1.73 Å
F ×8 at 0.7072 0.8929 0.1216; neighbours 1 As at 1.72 Å
F ×8 at 0.5526 0.8880 0.0432; neighbours 1 As at 1.72 Å
F ×8 at 0.5781 0.8440 0.1998; neighbours 1 As at 1.72 Å
F ×8 at 0.5013 0.0131 0.1516; neighbours 1 As at 1.74 Å
F ×8 at 0.6543 0.0183 0.2296; neighbours 1 As at 1.73 Å
Volume 114.5 Å³ per formula unit, formation energy −1353 kJ/mol

SmCuSi
Space group P6_3/mmc (No. 194), 6 atoms in the conventional cell
Cell: a = 4.169 Å, c = 7.684 Å
Sm ×2 at 0.0000 0.0000 0.5000; neighbours 6 Cu at 3.08 Å, 6 Si at 3.08 Å, 8 Sm at 3.84–4.17 Å
Cu ×2 at 0.3333 0.6667 0.2500; neighbours 3 Si at 2.41 Å, 6 Sm at 3.08 Å
Si ×2 at 0.6667 0.3333 0.2500; neighbours 3 Cu at 2.41 Å, 6 Sm at 3.08 Å
Volume 57.8 Å³ per formula unit, formation energy −198 kJ/mol
Same arrangement of atoms: PrPdP, ErCuSi, EuAgP, LaPtP

GaV8GeS16
Space group P-4m2 (No. 115), 26 atoms in the conventional cell
Cell: a = 6.786 Å, c = 9.602 Å
V ×4 at 0.5000 0.2932 0.6046; neighbours 6 S at 2.27–2.55 Å, 3 V at 2.81–2.82 Å
V ×4 at 0.0000 0.7906 0.1035; neighbours 6 S at 2.27–2.55 Å, 3 V at 2.83 Å
Ga ×1 at 0.5000 0.5000 0.0000; neighbours 4 S at 2.28 Å
Ge ×1 at 0.0000 0.0000 0.5000; neighbours 4 S at 2.24 Å
S ×4 at 0.5000 0.7608 0.3699; neighbours 3 V at 2.27 Å
S ×4 at 0.0000 0.2603 0.8699; neighbours 3 V at 2.27 Å
S ×4 at 0.5000 0.7735 0.8624; neighbours 1 Ga at 2.28 Å, 3 V at 2.52 Å
S ×4 at 0.0000 0.2694 0.3656; neighbours 1 Ge at 2.24 Å, 3 V at 2.55 Å
Volume 442.2 Å³ per formula unit, formation energy −2624 kJ/mol